## Crystal structures (calculated, from a machine-learned potential, ±0.03 eV per atom)

CsLi7Ni2O6
Space group P1 (No. 1), 16 atoms in the conventional cell
Cell: a = 3.624 Å, b = 5.359 Å, c = 10.061 Å, α = 85.85 °, β = 89.42 °, γ = 70.54 °
Cs ×1 at 0.9924 0.0121 0.9960; neighbours 10 O at 2.97–3.51 Å
Li ×1 at 0.1766 0.6551 0.2764; neighbours 4 O at 1.96–2.10 Å
Li ×1 at 0.7227 0.5501 0.0967; neighbours 4 O at 1.91–2.30 Å
Li ×1 at 0.2611 0.4782 0.5864; neighbours 4 O at 1.96–2.05 Å
Li ×1 at 0.7659 0.4646 0.4242; neighbours 4 O at 1.95–2.16 Å
Li ×1 at 0.2590 0.4797 0.8961; neighbours 4 O at 1.94–2.20 Å
Li ×1 at 0.8157 0.3613 0.7373; neighbours 4 O at 1.95–2.04 Å
Li ×1 at 0.5509 0.9422 0.4664; neighbours 3 O at 1.86–2.07 Å
Ni ×1 at 0.5955 0.8604 0.7343; neighbours 3 O at 1.83–1.88 Å
Ni ×1 at 0.3801 0.1650 0.2512; neighbours 3 O at 1.83–1.87 Å
O ×1 at 0.6049 0.8012 0.2788; neighbours 1 Ni at 1.85 Å, 5 Li at 1.96–2.30 Å, 2 Cs at 3.44–3.51 Å
O ×1 at 0.6763 0.6485 0.5898; neighbours 5 Li at 1.86–2.01 Å, 1 Ni at 1.87 Å
O ×1 at 0.6903 0.6170 0.8849; neighbours 1 Ni at 1.88 Å, 4 Li at 1.94–2.13 Å, 3 Cs at 2.97–3.18 Å
O ×1 at 0.2863 0.4251 0.1149; neighbours 1 Ni at 1.83 Å, 4 Li at 1.91–2.20 Å, 3 Cs at 3.07–3.12 Å
O ×1 at 0.3376 0.3216 0.4137; neighbours 1 Ni at 1.87 Å, 5 Li at 1.95–2.10 Å
O ×1 at 0.3846 0.2178 0.7528; neighbours 1 Ni at 1.83 Å, 4 Li at 1.95–2.05 Å, 2 Cs at 3.13–3.19 Å
Volume 183.7 Å³ per formula unit, formation energy -27.24 eV per formula unit

CsLiO
Space group I4/mmm (No. 139), 24 atoms in the conventional cell
Cell: a = 9.697 Å, c = 6.044 Å
Cs ×8 at 0.6907 0.0000 0.5000; neighbours 4 O at 2.99–3.06 Å
Li ×8 at 0.6358 0.3642 0.5000; neighbours 2 O at 1.77 Å
O ×8 at 0.7421 0.0000 0.0000; neighbours 2 Li at 1.77 Å, 4 Cs at 2.99–3.06 Å
Volume 71.0 Å³ per formula unit, formation energy -4.57 eV per formula unit

CsLiTaP2O8
Space group Cm (No. 8), 26 atoms in the conventional cell
Cell: a = 8.482 Å, b = 5.208 Å, c = 9.509 Å, β = 103.21 °
Cs ×2 at 0.4289 0.5000 0.5423; neighbours 9 O at 2.91–4.02 Å
Li ×2 at 0.6287 0.5000 0.2780; neighbours 4 O at 1.86–2.46 Å
Ta ×2 at 0.5000 0.5000 0.9877; neighbours 6 O at 1.93–2.14 Å
P ×2 at 0.8978 0.5000 0.1812; neighbours 4 O at 1.51–1.55 Å
P ×2 at 0.1106 0.5000 0.8091; neighbours 4 O at 1.49–1.56 Å
O ×2 at 0.7408 0.5000 0.0611; neighbours 1 P at 1.54 Å, 1 Ta at 2.00 Å, 1 Li at 2.46 Å
O ×4 at 0.0147 0.2596 0.8333; neighbours 1 P at 1.54 Å, 1 Ta at 2.02 Å, 1 Cs at 3.02 Å
O ×2 at 0.1423 0.5000 0.6612; neighbours 1 P at 1.49 Å, 3 Cs at 2.91–3.22 Å
O ×4 at 0.9968 0.2585 0.1623; neighbours 1 P at 1.55 Å, 1 Li at 1.93 Å, 1 Ta at 2.14 Å, 1 Cs at 4.02 Å
O ×2 at 0.2667 0.5000 0.9332; neighbours 1 P at 1.56 Å, 1 Ta at 1.93 Å
O ×2 at 0.8544 0.5000 0.3267; neighbours 1 P at 1.51 Å, 1 Li at 1.86 Å, 2 Cs at 3.29 Å
Volume 204.5 Å³ per formula unit, formation energy -33.59 eV per formula unit

CsLiTaP2O8
Space group P1 (No. 1), 13 atoms in the conventional cell
Cell: a = 5.012 Å, b = 5.245 Å, c = 8.020 Å, α = 83.42 °, β = 87.56 °, γ = 64.19 °
Cs ×1 at 0.0276 0.9718 0.4791; neighbours 11 O at 2.82–3.98 Å
Li ×1 at 0.8026 0.4971 0.6175; neighbours 3 O at 1.88–2.06 Å
Ta ×1 at 0.9946 0.0226 0.0027; neighbours 6 O at 2.01–2.16 Å
P ×1 at 0.3290 0.4061 0.8133; neighbours 4 O at 1.51–1.56 Å
P ×1 at 0.6447 0.6292 0.2030; neighbours 4 O at 1.51–1.54 Å
O ×1 at 0.2354 0.2463 0.9572; neighbours 1 P at 1.53 Å, 1 Ta at 2.02 Å
O ×1 at 0.3063 0.7740 0.1764; neighbours 1 P at 1.54 Å, 1 Ta at 2.02 Å, 1 Cs at 2.82 Å
O ×1 at 0.7086 0.6278 0.3860; neighbours 1 P at 1.51 Å, 1 Li at 1.91 Å, 3 Cs at 3.05–3.19 Å
O ×1 at 0.2157 0.7238 0.8420; neighbours 1 P at 1.55 Å, 1 Ta at 2.04 Å, 1 Cs at 3.06 Å
O ×1 at 0.6749 0.2785 0.8088; neighbours 1 P at 1.56 Å, 1 Li at 2.06 Å, 1 Ta at 2.16 Å, 1 Cs at 3.29 Å
O ×1 at 0.7762 0.7882 0.0795; neighbours 1 P at 1.53 Å, 1 Ta at 2.01 Å, 1 Cs at 3.86 Å
O ×1 at 0.2094 0.3893 0.6476; neighbours 1 P at 1.51 Å, 1 Li at 1.88 Å, 3 Cs at 2.95–3.98 Å
O ×1 at 0.7625 0.3202 0.1582; neighbours 1 P at 1.54 Å, 1 Ta at 2.02 Å, 1 Cs at 2.97 Å
Volume 188.5 Å³ per formula unit, formation energy -33.77 eV per formula unit